## BaSb2 polymorphs (computed, ±7 meV/atom)

1) P2_1/m, 102.5 Å³ per formula unit, relative energy 0 meV/atom
   Ba: 10 Sb at 3.51–3.98 Å, 6 Ba at 4.34–5.15 Å
   Sb: 2 Sb at 2.92 Å, 6 Ba at 3.51–3.98 Å
   Sb: 2 Sb at 2.89 Å, 4 Ba at 3.51–3.62 Å
2) C2/m, 105.1 Å³ per formula unit, relative energy 115 meV/atom
   Ba: 10 Sb at 3.63–3.66 Å, 4 Ba at 4.30–5.07 Å
   Sb: 3 Sb at 3.00 Å, 5 Ba at 3.63–3.66 Å
3) C2/m, 105.4 Å³ per formula unit, relative energy 134 meV/atom
   Ba: 12 Sb at 3.62–3.93 Å, 8 Ba at 4.72–5.08 Å
   Sb: 3 Sb at 2.96 Å, 6 Ba at 3.62–3.93 Å